## Relaxed crystal structures (computed, ±1.2 kcal/mol per atom)

DyCu2In
Space group Fm-3m (No. 225), 16 atoms in the conventional cell
Cell: a = 6.554 Å
Dy ×4 at 0.5000 0.0000 0.0000; neighbours 8 Cu at 2.84 Å, 6 In at 3.28 Å, 12 Dy at 4.63 Å
In ×4 at 0.0000 0.0000 0.0000; neighbours 8 Cu at 2.84 Å, 6 Dy at 3.28 Å
Cu ×8 at 0.7500 0.2500 0.2500; neighbours 4 In at 2.84 Å, 4 Dy at 2.84 Å, 6 Cu at 3.28 Å
Volume 70.4 Å³ per formula unit, formation energy -39 kcal/mol

CsAlZr2P4O16
Space group Pbcm (No. 57), 96 atoms in the conventional cell
Cell: a = 8.754 Å, b = 9.377 Å, c = 17.994 Å
Cs ×4 at 0.8492 0.2523 0.2500; neighbours 12 O at 3.12–4.01 Å
Zr ×8 at 0.7486 0.5313 0.4282; neighbours 6 O at 2.04–2.10 Å
Al ×4 at 0.2984 0.4010 0.2500; neighbours 4 O at 1.72–1.74 Å
P ×4 at 0.5982 0.5774 0.2500; neighbours 4 O at 1.52 Å
P ×4 at 0.5346 0.2500 0.5000; neighbours 4 O at 1.53 Å
P ×8 at 0.1068 0.3738 0.3978; neighbours 4 O at 1.52–1.54 Å
O ×4 at 0.6082 0.7399 0.2500; neighbours 1 P at 1.53 Å, 1 Al at 1.72 Å, 1 Cs at 4.01 Å
O ×4 at 0.4277 0.5415 0.2500; neighbours 1 P at 1.53 Å, 1 Al at 1.74 Å, 1 Cs at 3.13 Å
O ×8 at 0.6755 0.5149 0.3181; neighbours 1 P at 1.52 Å, 1 Zr at 2.09 Å, 1 Cs at 3.14 Å
O ×8 at 0.5649 0.6606 0.4482; neighbours 1 P at 1.53 Å, 1 Zr at 2.05 Å
O ×8 at 0.6347 0.3482 0.4530; neighbours 1 P at 1.53 Å, 1 Zr at 2.04 Å
O ×8 at 0.9375 0.4117 0.3959; neighbours 1 P at 1.52 Å, 1 Zr at 2.08 Å, 1 Cs at 3.12 Å
O ×8 at 0.1836 0.4454 0.4636; neighbours 1 P at 1.52 Å, 1 Zr at 2.05 Å
O ×8 at 0.1244 0.2125 0.3992; neighbours 1 P at 1.52 Å, 1 Zr at 2.10 Å, 1 Cs at 3.63 Å
O ×8 at 0.1786 0.4303 0.3254; neighbours 1 P at 1.54 Å, 1 Al at 1.74 Å, 2 Cs at 3.32–3.60 Å
Volume 369.3 Å³ per formula unit, formation energy -1689 kcal/mol

KNaMg2F6
Space group P4/mmm (No. 123), 10 atoms in the conventional cell
Cell: a = 3.917 Å, c = 7.826 Å
K ×1 at 0.0000 0.0000 0.5000; neighbours 12 F at 2.77–2.81 Å
Na ×1 at 0.0000 0.0000 0.0000; neighbours 12 F at 2.73–2.77 Å
Mg ×2 at 0.5000 0.5000 0.2465; neighbours 6 F at 1.93–1.98 Å
F ×4 at 0.0000 0.5000 0.2431; neighbours 2 Mg at 1.96 Å, 2 Na at 2.73 Å, 2 K at 2.81 Å
F ×1 at 0.5000 0.5000 0.0000; neighbours 2 Mg at 1.93 Å, 4 Na at 2.77 Å
F ×1 at 0.5000 0.5000 0.5000; neighbours 2 Mg at 1.98 Å, 4 K at 2.77 Å
Volume 120.1 Å³ per formula unit, formation energy -822 kcal/mol

* * *

## Dy2Ni2In polymorphs (±0.8 kcal/mol)

a) P4/mbm, 97.5 Å³ per formula unit, relative energy 1.2 kcal/mol; a = 7.335 Å, c = 3.624 Å
   Dy (0.674, 0.174, 0.500): 6 Ni at 2.79–2.85 Å, 4 In at 3.26 Å, 7 Dy at 3.61–3.83 Å
   In (0.000, 0.000, 0.000): 4 Ni at 2.92 Å, 8 Dy at 3.26 Å
   Ni (0.122, 0.622, 0.000): 1 Ni at 2.52 Å, 6 Dy at 2.79–2.85 Å, 2 In at 2.92 Å
b) Cmmm, 99.6 Å³ per formula unit, relative energy 0.0 kcal/mol; a = 3.925 Å, b = 14.026 Å, c = 3.619 Å
   Dy (0.000, 0.138, 0.500): 6 Ni at 2.80–2.94 Å, 4 In at 3.29 Å, 7 Dy at 3.62–3.92 Å
   In (0.000, 0.500, 0.000): 2 Ni at 2.76 Å, 8 Dy at 3.29 Å
   Ni (0.000, 0.303, 0.000): 2 Ni at 2.46 Å, 1 In at 2.76 Å, 6 Dy at 2.80–2.94 Å

* * *

## DyInO3 polymorphs (±7 meV/atom)

A) Pnma, 64.0 Å³ per formula unit, relative energy 26 meV/atom; a = 5.801 Å, b = 8.062 Å, c = 5.471 Å
   Dy (0.434, 0.250, 0.023): 8 O at 2.23–2.94 Å
   In (0.000, 0.500, 0.000): 6 O at 2.12–2.19 Å
   O (0.932, 0.750, 0.141): 2 In at 2.19 Å, 2 Dy at 2.23–2.31 Å
   O (0.692, 0.074, 0.187): 2 In at 2.12–2.14 Å, 3 Dy at 2.25–2.94 Å
B) P6_3cm, 69.3 Å³ per formula unit, relative energy 0 meV/atom; a = 6.271 Å, c = 12.219 Å
   Dy (0.667, 0.333, 0.731): 7 O at 2.31–2.54 Å
   Dy (0.000, 0.000, 0.767): 7 O at 2.27–2.43 Å
   In (0.667, 0.667, 0.996): 5 O at 2.08–2.12 Å
   O (0.694, 0.694, 0.167): 1 In at 2.10 Å, 3 Dy at 2.27–2.31 Å
   O (0.638, 0.638, 0.827): 1 In at 2.08 Å, 3 Dy at 2.32–2.38 Å
   O (0.667, 0.333, 0.523): 3 In at 2.12 Å, 1 Dy at 2.54 Å
   O (0.000, 0.000, 0.965): 3 In at 2.12 Å, 1 Dy at 2.43 Å
C) Amm2, 81.0 Å³ per formula unit, relative energy 111 meV/atom; a = 3.588 Å, b = 4.191 Å, c = 10.777 Å
   Dy (0.000, 0.500, 0.344): 6 O at 2.25–2.33 Å
   In (0.500, 0.000, 0.532): 5 O at 2.02–2.16 Å
   O (0.500, 0.000, 0.719): 1 In at 2.02 Å, 2 Dy at 2.25 Å
   O (0.000, 0.000, 0.423): 2 In at 2.14 Å, 2 Dy at 2.26 Å
   O (0.500, 0.500, 0.482): 2 In at 2.16 Å, 2 Dy at 2.33 Å